Mixtures of solids and their lowest-energy products at 0 K (calculated, from a machine-learned potential)

BeI2 + Ni: no products of lower energy found
2 Ce2O3 + 3 WO2 → W + 2 Ce2WO6   -2.77 ± 0.4 eV
Tl2O3 + 3 Be → 2 Tl + 3 BeO   -14.75 ± 0.16 eV
2 HgS + Th → 2 Hg + ThS2   -5.91 ± 0.4 eV


Reactions of solids, 0 K

3 BeI2 + Ga2O3 ⟶ 3 BeO + 2 GaI3
Formation energies (eV): BeI2 −2.177; Ga2O3 −11.388; BeO −6.330; GaI3 −2.330.
ΔE = 3×(−6.330) + 2×(−2.330) − 3×(−2.177) − 1×(−11.388) ≈ −5.73 ± 0.2 eV

3 MgF2 + 2 NdN ⟶ Mg3N2 + 2 NdF3
Formation energies (eV): MgF2 −11.68; NdN −3.16; Mg3N2 −4.53; NdF3 −17.61.
ΔE = 1×(−4.53) + 2×(−17.61) − 3×(−11.68) − 2×(−3.16) = 1.61 ± 0.4 eV

3 CaI2 + 2 YCl3 ⟶ 3 CaCl2 + 2 YI3
Formation energies (eV): CaI2 −5.569; YCl3 −10.550; CaCl2 −8.300; YI3 −6.544.
ΔE = 3×(−8.300) + 2×(−6.544) − 3×(−5.569) − 2×(−10.550) ≈ −0.18 ± 0.12 eV

4 YI3 + 3 ZrSe2 ⟶ 2 Y2Se3 + 3 ZrI4
Formation energies (eV): YI3 −6.5443; ZrSe2 −4.5632; Y2Se3 −10.9827; ZrI4 −5.1650.
ΔE = 2×(−10.9827) + 3×(−5.1650) − 4×(−6.5443) − 3×(−4.5632) ≈ 2.41 ± 0.8 eV


BeI2 + SrTe -> BeTe + SrI2   −18 ± 3 kcal/mol
BaCl2 + CdF2 -> BaF2 + CdCl2   −9 ± 1 kcal/mol
Sc2Se3 + Gd2Te3 -> Sc2Te3 + Gd2Se3   1 ± 7 kcal/mol


Mixtures of solids and their lowest-energy products at 0 K

BeI2 + Pt: no products of lower energy found
NH3 + 2 Ho -> HoH3 + HoN   -5.32 ± 0.5 eV
3 GeS2 + 4 Sc -> 3 Ge + 2 Sc2S3   -18.18 ± 0.4 eV
SrSe + In: no products of lower energy found
In2O3 + Bi: no products of lower energy found
BaBr2 + Sm: no products of lower energy found


BeI2 + DyI3: no products of lower energy found
NaCl + EuCl2: no products of lower energy found
2 SiBr4 + 5 Cr → 4 CrBr2 + CrSi2   -345 ± 30 kJ/mol
Er2S3 + 2 PuS2 → 2 ErS2 + Pu2S3   -14 ± 20 kJ/mol
MgF2 + Ir: no products of lower energy found
WCl6 + GaCl3: no products of lower energy found
CCl4 + EuCl3: no products of lower energy found
NbBr5 + HBr: no products of lower energy found


BeI2 + HgI2: no products of lower energy found

Dy2O3 + Lu2O3: no products of lower energy found

Tb2S3 + TiS2: no products of lower energy found